Relaxed crystal structures (computed, ±0.05 eV/atom)

Ca7La3Cr5Ti5O30
Space group P1 (No. 1), 100 atoms in the conventional cell
Cell: a = 5.393 Å, b = 5.427 Å, c = 38.052 Å, α = 90.01 °, β = 90.00 °, γ = 90.21 °
Ca: neighbours 10 to 11 O at 2.33–3.15 Å
La: neighbours 12 O at 2.39–3.22 Å
Ti: neighbours 6 O at 1.86–2.05 Å
Cr: neighbours 6 O at 1.82–2.00 Å
O: neighbours 0 to 2 Ti at 1.86–2.05 Å, 0 to 2 La at 2.39–3.22 Å, 1 to 4 Ca at 2.33–3.15 Å, 0 to 2 Cr at 1.82–2.00 Å
Volume 556.9 Å³ per formula unit, formation energy −3.204 eV/atom

Na5Ca7Zr2Ti2Si8O30F6
Space group P-1 (No. 2), 60 atoms in the conventional cell
Cell: a = 7.206 Å, b = 10.066 Å, c = 11.350 Å, α = 111.97 °, β = 90.14 °, γ = 100.70 °
Na ×2 at 0.0846 0.3588 0.2932; neighbours 1 F at 2.29 Å, 7 O at 2.33–2.82 Å
Na ×2 at 0.2444 0.0053 0.7441; neighbours 3 F at 2.30–2.38 Å, 3 O at 2.33–2.66 Å
Na ×1 at 0.0000 0.0000 0.5000; neighbours 2 F at 2.20 Å, 6 O at 2.49–2.71 Å
Ca ×2 at 0.0834 0.3661 0.7838; neighbours 1 F at 2.27 Å, 6 O at 2.32–3.08 Å
Ca ×2 at 0.2701 0.0181 0.2604; neighbours 3 F at 2.23–2.29 Å, 4 O at 2.34–2.91 Å
Ca ×2 at 0.4096 0.6300 0.2115; neighbours 5 O at 2.28–2.45 Å, 1 F at 2.33 Å
Ca ×1 at 0.0000 0.0000 0.0000; neighbours 2 F at 2.19 Å, 6 O at 2.41–2.60 Å
Zr ×2 at 0.5871 0.3504 0.2769; neighbours 6 O at 2.04–2.20 Å
Ti ×1 at 0.5000 0.0000 0.5000; neighbours 4 O at 1.95–2.05 Å, 2 F at 2.06 Å
Ti ×1 at 0.5000 0.0000 0.0000; neighbours 6 O at 1.93–1.99 Å
Si ×2 at 0.2889 0.2919 0.5078; neighbours 4 O at 1.61 Å
Si ×2 at 0.2920 0.2769 0.0072; neighbours 4 O at 1.59–1.65 Å
Si ×2 at 0.8490 0.2854 0.0130; neighbours 4 O at 1.59–1.65 Å
Si ×2 at 0.1605 0.7091 0.4893; neighbours 4 O at 1.60–1.64 Å
O ×2 at 0.0598 0.2708 0.4921; neighbours 2 Si at 1.63–1.64 Å, 2 Na at 2.71 Å, 1 Ca at 3.08 Å
O ×2 at 0.3605 0.4093 0.6511; neighbours 1 Si at 1.62 Å, 1 Zr at 2.20 Å, 2 Ca at 2.45–2.58 Å
O ×2 at 0.6679 0.6625 0.1026; neighbours 1 Si at 1.59 Å, 2 Ca at 2.28–2.33 Å
O ×2 at 0.8046 0.3789 0.1568; neighbours 1 Si at 1.62 Å, 1 Zr at 2.13 Å, 1 Ca at 2.37 Å, 1 Na at 2.62 Å
O ×2 at 0.3222 0.1299 0.4827; neighbours 1 Si at 1.61 Å, 1 Ti at 2.05 Å, 1 Ca at 2.34 Å, 1 Na at 2.49 Å
O ×2 at 0.2741 0.8829 0.0401; neighbours 1 Si at 1.64 Å, 1 Ti at 1.99 Å, 2 Ca at 2.36–2.60 Å
O ×2 at 0.1635 0.6400 0.0869; neighbours 1 Si at 1.59 Å, 2 Ca at 2.31 Å
O ×2 at 0.2126 0.6428 0.5928; neighbours 1 Si at 1.63 Å, 1 Zr at 2.04 Å, 1 Na at 2.51 Å
O ×2 at 0.3709 0.3341 0.3910; neighbours 1 Si at 1.62 Å, 1 Zr at 2.05 Å, 1 Na at 2.44 Å, 1 Ca at 2.91 Å
O ×2 at 0.3962 0.3775 0.1470; neighbours 1 Si at 1.62 Å, 1 Zr at 2.14 Å, 1 Ca at 2.35 Å, 1 Na at 2.82 Å
O ×2 at 0.7196 0.1251 0.4700; neighbours 1 Si at 1.62 Å, 1 Ti at 1.95 Å, 2 Na at 2.33–2.65 Å
O ×2 at 0.5290 0.1299 0.1768; neighbours 1 Ti at 1.93 Å, 1 Zr at 2.04 Å, 1 Ca at 2.38 Å, 1 Na at 2.66 Å
O ×2 at 0.1689 0.6098 0.3422; neighbours 1 Si at 1.60 Å, 2 Ca at 2.31–2.41 Å, 1 Na at 2.33 Å
O ×2 at 0.3215 0.1086 0.9641; neighbours 1 Si at 1.63 Å, 1 Ti at 1.97 Å, 1 Na at 2.34 Å, 1 Ca at 2.48 Å
O ×2 at 0.0627 0.2542 0.0278; neighbours 2 Si at 1.65 Å, 1 Ca at 2.41 Å, 1 Na at 2.79 Å
F ×2 at 0.0013 0.1188 0.7069; neighbours 2 Na at 2.20–2.38 Å, 2 Ca at 2.27–2.29 Å
F ×2 at 0.5376 0.1154 0.6946; neighbours 1 Ti at 2.06 Å, 2 Ca at 2.28–2.33 Å, 1 Na at 2.37 Å
F ×2 at 0.0364 0.1085 0.2080; neighbours 2 Ca at 2.19–2.23 Å, 2 Na at 2.29 Å
Volume 747.8 Å³ per formula unit, formation energy −3.377 eV/atom

RuPS
Space group P2_1/c (No. 14), 12 atoms in the conventional cell
Cell: a = 5.708 Å, b = 5.738 Å, c = 5.775 Å, β = 110.75 °
P ×4 at 0.6516 0.1222 0.3730; neighbours 1 S at 2.21 Å, 3 Ru at 2.36–2.39 Å
Ru ×4 at 0.7745 0.4980 0.2937; neighbours 3 S at 2.31–2.32 Å, 3 P at 2.36–2.39 Å
S ×4 at 0.8351 0.8790 0.1926; neighbours 1 P at 2.21 Å, 3 Ru at 2.31–2.32 Å
Volume 44.2 Å³ per formula unit, formation energy −0.655 eV/atom

Ce5Sb3
Space group P6_3/mcm (No. 193), 16 atoms in the conventional cell
Cell: a = 9.348 Å, c = 6.452 Å
Ce ×4 at 0.6667 0.3333 0.0000; neighbours 8 Ce at 3.23–3.90 Å, 6 Sb at 3.32 Å
Ce ×6 at 0.7473 0.7473 0.7500; neighbours 5 Sb at 3.17–3.46 Å, 10 Ce at 3.90–4.09 Å
Sb ×6 at 0.3858 0.3858 0.7500; neighbours 9 Ce at 3.17–3.46 Å
Volume 244.1 Å³ per formula unit, formation energy −1.141 eV/atom

AgInTeSe
Space group I2_12_12_1 (No. 24), 16 atoms in the conventional cell
Cell: a = 6.205 Å, b = 6.341 Å, c = 12.147 Å
In ×4 at 0.5000 0.7500 0.3798; neighbours 2 Se at 2.60 Å, 2 Te at 2.76 Å
Ag ×4 at 0.0000 0.2500 0.3896; neighbours 2 Se at 2.65 Å, 2 Te at 2.76 Å
Te ×4 at 0.2405 0.0000 0.2500; neighbours 2 In at 2.76 Å, 2 Ag at 2.76 Å
Se ×4 at 0.7500 0.9853 0.5000; neighbours 2 In at 2.60 Å, 2 Ag at 2.65 Å
Volume 119.5 Å³ per formula unit, formation energy −0.415 eV/atom

Li2Fe3OF6
Space group P1 (No. 1), 48 atoms in the conventional cell
Cell: a = 4.954 Å, b = 10.421 Å, c = 11.614 Å, α = 115.73 °, β = 100.95 °, γ = 90.22 °
Li ×1 at 0.0304 0.2559 0.9940; neighbours 4 F at 1.81–1.84 Å
Li ×1 at 0.8319 0.2948 0.7715; neighbours 3 F at 1.79–1.87 Å, 1 O at 1.92 Å
Li ×1 at 0.5266 0.0265 0.2105; neighbours 4 F at 1.77–1.85 Å
Li ×1 at 0.7953 0.3522 0.5015; neighbours 1 O at 1.83 Å, 3 F at 1.85–1.90 Å
Li ×1 at 0.4718 0.7541 0.0127; neighbours 4 F at 1.82–1.84 Å
Li ×1 at 0.4698 0.8136 0.8012; neighbours 3 F at 1.78–1.86 Å, 1 O at 1.90 Å
Li ×1 at 0.1799 0.5292 0.2058; neighbours 4 F at 1.76–1.89 Å
Li ×1 at 0.1847 0.8445 0.4946; neighbours 3 F at 1.78–1.93 Å, 1 O at 1.89 Å
Fe ×1 at 0.4149 0.1139 0.7804; neighbours 1 O at 1.98 Å, 5 F at 2.05–2.22 Å
Fe ×1 at 0.7192 0.0177 0.4988; neighbours 2 O at 1.98–2.03 Å, 4 F at 2.11–2.46 Å
Fe ×1 at 0.4905 0.4736 0.9609; neighbours 6 F at 2.04–2.19 Å
Fe ×1 at 0.1675 0.1917 0.3479; neighbours 1 O at 1.92 Å, 5 F at 2.03–2.19 Å
Fe ×1 at 0.3344 0.2999 0.6313; neighbours 2 O at 1.99–2.01 Å, 4 F at 2.15–2.20 Å
Fe ×1 at 0.6201 0.3308 0.1987; neighbours 6 F at 1.97–2.27 Å
Fe ×1 at 0.8836 0.6209 0.7914; neighbours 1 O at 1.98 Å, 5 F at 2.04–2.30 Å
Fe ×1 at 0.3247 0.5309 0.5179; neighbours 2 O at 1.93–1.99 Å, 3 F at 2.10–2.44 Å
Fe ×1 at 0.9921 0.9853 0.9835; neighbours 6 F at 2.03–2.26 Å
Fe ×1 at 0.6917 0.6855 0.3371; neighbours 1 O at 1.93 Å, 5 F at 2.09–2.35 Å
Fe ×1 at 0.8341 0.8070 0.6529; neighbours 1 O at 1.93 Å, 5 F at 2.03–2.18 Å
Fe ×1 at 0.0544 0.8446 0.2239; neighbours 1 O at 1.94 Å, 5 F at 2.04–2.29 Å
O ×1 at 0.5541 0.1460 0.6452; neighbours 1 Li at 1.92 Å, 3 Fe at 1.98 Å
O ×1 at 0.4216 0.3415 0.4883; neighbours 1 Li at 1.83 Å, 3 Fe at 1.92–2.01 Å
O ×1 at 0.6114 0.6659 0.6687; neighbours 1 Li at 1.90 Å, 3 Fe at 1.93–1.99 Å
O ×1 at 0.8974 0.8601 0.3696; neighbours 1 Li at 1.89 Å, 3 Fe at 1.93–2.03 Å
F ×1 at 0.2208 0.1019 0.9169; neighbours 1 Li at 1.83 Å, 2 Fe at 2.05–2.12 Å
F ×1 at 0.7155 0.3003 0.9179; neighbours 2 Li at 1.81–1.87 Å, 2 Fe at 2.05–2.22 Å
F ×1 at 0.3964 0.0167 0.3453; neighbours 1 Li at 1.84 Å, 3 Fe at 2.14–2.22 Å
F ×1 at 0.2001 0.3020 0.8019; neighbours 1 Li at 1.79 Å, 3 Fe at 2.17–2.20 Å
F ×1 at 0.9556 0.1837 0.4942; neighbours 1 Li at 1.90 Å, 3 Fe at 2.11–2.19 Å
F ×1 at 0.3767 0.1805 0.1976; neighbours 1 Li at 1.82 Å, 2 Fe at 1.97–2.16 Å
F ×1 at 0.6461 0.4568 0.7928; neighbours 1 Li at 1.87 Å, 3 Fe at 2.08–2.19 Å
F ×1 at 0.8502 0.1786 0.0771; neighbours 1 Li at 1.84 Å, 2 Fe at 2.03–2.12 Å
F ×1 at 0.2088 0.6010 0.9182; neighbours 1 Li at 1.83 Å, 2 Fe at 2.04–2.07 Å
F ×1 at 0.0683 0.4674 0.6481; neighbours 1 Li at 1.87 Å, 3 Fe at 2.11–2.44 Å
F ×1 at 0.9065 0.3509 0.3575; neighbours 1 Li at 1.85 Å, 2 Fe at 2.03–2.09 Å
F ×1 at 0.7165 0.8141 0.9415; neighbours 2 Li at 1.84 Å, 2 Fe at 2.06–2.30 Å
F ×1 at 0.3217 0.3942 0.0741; neighbours 2 Li at 1.83 Å, 2 Fe at 2.11–2.18 Å
F ×1 at 0.4491 0.5234 0.3420; neighbours 1 Li at 1.89 Å, 3 Fe at 2.10–2.27 Å
F ×1 at 0.1218 0.8131 0.8211; neighbours 1 Li at 1.78 Å, 3 Fe at 2.16 Å
F ×1 at 0.8305 0.4994 0.2070; neighbours 1 Li at 1.76 Å, 2 Fe at 2.00–2.09 Å
F ×1 at 0.0426 0.6738 0.4982; neighbours 1 Li at 1.93 Å, 3 Fe at 2.10–2.35 Å
F ×1 at 0.3191 0.6941 0.2187; neighbours 1 Li at 1.78 Å, 2 Fe at 2.04–2.11 Å
F ×1 at 0.6738 0.9683 0.8084; neighbours 1 Li at 1.86 Å, 3 Fe at 2.08–2.26 Å
F ×1 at 0.5442 0.8270 0.5054; neighbours 1 Li at 1.78 Å, 3 Fe at 2.10–2.20 Å
F ×1 at 0.7285 0.6627 0.0770; neighbours 1 Li at 1.83 Å, 2 Fe at 2.04–2.29 Å
F ×1 at 0.0712 0.9618 0.6463; neighbours 1 Li at 1.85 Å, 3 Fe at 2.03–2.46 Å
F ×1 at 0.2480 0.8893 0.0893; neighbours 2 Li at 1.82–1.85 Å, 2 Fe at 2.15–2.19 Å
F ×1 at 0.8860 0.0272 0.2154; neighbours 1 Li at 1.77 Å, 2 Fe at 2.03–2.11 Å
Volume 132.0 Å³ per formula unit, formation energy −2.445 eV/atom